Crystal structures (computed, from a machine-learned potential, ±0.9 kcal/mol per atom)

SrUO4
Space group R-3m (No. 166), 18 atoms in the conventional cell
Cell: a = 3.895 Å, c = 18.653 Å
Sr ×3; neighbours 6 O at 2.51 Å
U ×3; neighbours 8 O at 1.98–2.28 Å
O ×6; neighbours 1 U at 1.98 Å, 3 Sr at 2.51 Å
O ×6; neighbours 3 U at 2.28 Å
Volume 81.7 Å³ per formula unit, formation energy -466 kcal/mol

---

SrUO4
Space group R-3m (No. 166), 18 atoms in the conventional cell
Cell: a = 3.908 Å, c = 18.396 Å
Sr ×3; neighbours 8 O at 2.51–2.59 Å
U ×3; neighbours 8 O at 1.96–2.31 Å
O ×6; neighbours 3 U at 2.31 Å, 1 Sr at 2.59 Å
O ×6; neighbours 1 U at 1.96 Å, 3 Sr at 2.51 Å
Volume 81.1 Å³ per formula unit, formation energy -481 kcal/mol